NaCuP2O7 polymorphs (computed, machine-learned potential, ±7 meV/atom)

a) Cc, 143.7 Å³ per formula unit, relative energy 0 meV/atom
   Na: 6 O at 2.26–2.62 Å
   Cu: 4 O at 1.80–1.82 Å
   P: 4 O at 1.46–1.62 Å
   O: 1 to 2 P at 1.46–1.62 Å, 0 to 1 Cu at 1.80–1.82 Å, 0 to 2 Na at 2.26–2.62 Å

b) P2_1/c, 140.4 Å³ per formula unit, relative energy 10 meV/atom
   Na: 7 O at 2.34–2.79 Å
   Cu: 5 O at 1.81–2.35 Å
   P: 4 O at 1.47–1.62 Å
   O: 1 to 2 P at 1.47–1.62 Å, 0 to 1 Cu at 1.81–2.35 Å, 0 to 2 Na at 2.34–2.79 Å


Na3Cu2O4 polymorphs (±6 kJ/mol)

A) P2_1/c, 117.6 Å³ per formula unit, energy above the lowest 0.0 kJ/mol; a = 5.666 Å, b = 11.022 Å, c = 8.145 Å, β = 112.4 °
   Na: 5 to 6 O at 2.25–3.05 Å
   Cu: 4 O at 1.82–1.94 Å
   O: 2 Cu at 1.82–1.94 Å, 4 Na at 2.25–3.05 Å
B) C2/m, 108.8 Å³ per formula unit, energy above the lowest 37.6 kJ/mol; a = 10.773 Å, b = 2.838 Å, c = 7.931 Å, β = 116.2 °
   Na: 4 to 6 O at 2.22–2.59 Å
   Cu: 4 O at 1.89 Å
   O: 2 Cu at 1.89 Å, 3 to 4 Na at 2.22–2.59 Å


Na2MgCuO2 polymorphs (±4 kJ/mol)

1) Immm, 78.0 Å³ per formula unit, relative energy 116.0 kJ/mol
   Na: 4 O at 2.24–2.56 Å
   Mg: 4 O at 2.07 Å
   Cu: 2 Cu at 3.06 Å
   O: 2 Mg at 2.07 Å, 4 Na at 2.24–2.56 Å
2) Pm, 80.8 Å³ per formula unit, relative energy 53.3 kJ/mol
   Na: 4 O at 2.39–2.51 Å
   Na: 4 O at 2.29–2.67 Å
   Mg: 3 O at 1.96–2.01 Å
   Cu: 2 O at 2.08 Å
   O: 1 Mg at 2.01 Å, 2 Cu at 2.08 Å, 4 Na at 2.39–2.67 Å
   O: 2 Mg at 1.96 Å, 4 Na at 2.29–2.51 Å
3) C2/m, 86.5 Å³ per formula unit, relative energy 0.0 kJ/mol
   Na: 3 O at 2.34–2.38 Å
   Mg: 4 O at 2.06 Å
   Cu: 2 O at 1.89 Å
   O: 1 Cu at 1.89 Å, 2 Mg at 2.06 Å, 3 Na at 2.34–2.38 Å


Relaxed crystal structures (±0.03 eV per atom)

### Na8Cu2O7
Space group P2_1/c (No. 14), 68 atoms in the conventional cell
Cell: a = 8.525 Å, b = 10.996 Å, c = 9.813 Å, β = 106.52 °
Na ×4 at 0.8814 0.5230 0.0825
Na ×4 at 0.9233 0.5416 0.3567
Na ×4 at 0.8935 0.2566 0.4641
Na ×4 at 0.7404 0.0476 0.2875
Na ×4 at 0.7093 0.7490 0.4308
Na ×4 at 0.5711 0.5260 0.1428
Na ×4 at 0.6642 0.4919 0.4864
Na ×4 at 0.4909 0.7661 0.1278
Cu ×4 at 0.9060 0.7985 0.2276
Cu ×4 at 0.6952 0.2784 0.1529
O ×4 at 0.8897 0.8884 0.0675
O ×4 at 0.8906 0.1836 0.2031
O ×4 at 0.9002 0.8865 0.3837
O ×4 at 0.7495 0.6783 0.1841
O ×4 at 0.6897 0.3861 0.2988
O ×4 at 0.5437 0.1451 0.1084
O ×4 at 0.6694 0.1096 0.4981
Volume 220.5 Å³ per formula unit, formation energy -20.56 eV per formula unit

### NaCuO2
Space group P4/mmm (No. 123), 4 atoms in the conventional cell
Cell: a = 3.689 Å, c = 3.344 Å
Na ×1 at 0.0000 0.0000 0.5000
Cu ×1 at 0.5000 0.5000 0.0000
O ×2 at 0.5000 0.0000 0.0000
Volume 45.5 Å³ per formula unit, formation energy -3.46 eV per formula unit
Same arrangement of atoms: NaNiO2, AgBaO2, CaNiO2, BaAuO2

### Na2CuO2
Space group P2_1/c (No. 14), 40 atoms in the conventional cell
Cell: a = 8.450 Å, b = 5.646 Å, c = 14.320 Å, β = 121.86 °
Na ×4 at 0.0821 0.5525 0.7251
Na ×4 at 0.4894 0.0385 0.6881
Na ×4 at 0.6595 0.5604 0.6166
Na ×4 at 0.2163 0.3935 0.5304
Cu ×4 at 0.0665 0.1112 0.6408
Cu ×4 at 0.6885 0.0476 0.5468
O ×4 at 0.2898 0.2701 0.7088
O ×4 at 0.9164 0.8538 0.6146
O ×4 at 0.8573 0.3111 0.5965
O ×4 at 0.4800 0.2099 0.5413
Volume 72.5 Å³ per formula unit, formation energy -6.02 eV per formula unit

### Na3Cu2O4
Space group P2_1/c (No. 14), 36 atoms in the conventional cell
Cell: a = 5.666 Å, b = 11.022 Å, c = 8.145 Å, β = 112.38 °
Na ×4 at 0.1295 0.1095 0.9514
Na ×4 at 0.8964 0.1987 0.6239
Na ×4 at 0.9011 0.9192 0.6238
Cu ×4 at 0.5019 0.1700 0.7625
Cu ×4 at 0.5326 0.4213 0.7742
O ×4 at 0.7189 0.7048 0.2681
O ×4 at 0.2742 0.5454 0.7128
O ×4 at 0.2391 0.7834 0.6730
O ×4 at 0.2398 0.0578 0.6945
Volume 117.6 Å³ per formula unit, formation energy -11.24 eV per formula unit

### Na3CuO2
Space group P2_12_12_1 (No. 19), 96 atoms in the conventional cell
Cell: a = 10.806 Å, b = 10.845 Å, c = 11.752 Å
Na ×4 at 0.0136 0.7896 0.0039
Na ×4 at 0.9853 0.2996 0.7841
Na ×4 at 0.0086 0.9941 0.4375
Na ×4 at 0.0206 0.7200 0.4923
Na ×4 at 0.0462 0.7483 0.2449
Na ×4 at 0.0648 0.5845 0.8620
Na ×4 at 0.1976 0.3011 0.1447
Na ×4 at 0.1952 0.1910 0.3589
Na ×4 at 0.2160 0.4861 0.4922
Na ×4 at 0.2243 0.0221 0.0070
Na ×4 at 0.2384 0.0361 0.7452
Na ×4 at 0.2444 0.5358 0.2396
Cu ×4 at 0.9993 0.9999 0.1665
Cu ×4 at 0.9975 0.5080 0.6425
Cu ×4 at 0.2299 0.2655 0.9010
Cu ×4 at 0.2355 0.2436 0.5884
O ×4 at 0.1186 0.3818 0.3309
O ×4 at 0.1177 0.6203 0.6577
O ×4 at 0.1162 0.3855 0.9248
O ×4 at 0.1156 0.1184 0.1682
O ×4 at 0.1223 0.1249 0.5616
O ×4 at 0.1210 0.8936 0.8611
O ×4 at 0.1444 0.6402 0.0942
O ×4 at 0.1522 0.8503 0.3878
Volume 86.1 Å³ per formula unit, formation energy -7.90 eV per formula unit

### Na3Cu5O4
Space group P2_1/c (No. 14), 48 atoms in the conventional cell
Cell: a = 8.543 Å, b = 6.896 Å, c = 13.117 Å, β = 106.70 °
Na ×4 at 0.0872 0.1434 0.5817
Na ×4 at 0.3606 0.4077 0.9059
Na ×4 at 0.2640 0.7683 0.5685
Cu ×4 at 0.0440 0.0776 0.9008
Cu ×4 at 0.0678 0.8296 0.7455
Cu ×4 at 0.3130 0.9687 0.8879
Cu ×4 at 0.4402 0.0786 0.7334
Cu ×4 at 0.5851 0.8407 0.9019
O ×4 at 0.9805 0.3288 0.8992
O ×4 at 0.1270 0.8320 0.8933
O ×4 at 0.5023 0.0933 0.8798
O ×4 at 0.3759 0.0780 0.5870
Volume 185.1 Å³ per formula unit, formation energy -12.03 eV per formula unit


### Na2MgCuO2
Space group C2/m (No. 12), 12 atoms in the conventional cell
Cell: a = 11.356 Å, b = 3.040 Å, c = 5.321 Å, β = 109.74 °
Na ×4; neighbours 3 O at 2.34–2.38 Å
Mg ×2; neighbours 4 O at 2.06 Å
Cu ×2; neighbours 2 O at 1.89 Å
O ×4; neighbours 1 Cu at 1.89 Å, 2 Mg at 2.06 Å, 3 Na at 2.34–2.38 Å
Volume 86.5 Å³ per formula unit, formation energy −8.48 eV per formula unit

### Na4MgCu2O4
Space group Cm (No. 8), 22 atoms in the conventional cell
Cell: a = 11.462 Å, b = 3.074 Å, c = 10.436 Å, β = 107.04 °
Na ×2; neighbours 2 O at 2.27 Å
Na ×2; neighbours 4 O at 2.22–2.36 Å
Na ×2; neighbours 4 O at 2.30–2.45 Å
Na ×2; neighbours 3 O at 2.28 Å
Mg ×2; neighbours 4 O at 1.91–2.07 Å
Cu ×2; neighbours 4 O at 2.02–2.08 Å
Cu ×2; neighbours 2 O at 1.99 Å
O ×2; neighbours 2 Mg at 1.91 Å, 3 Na at 2.28–2.45 Å
O ×2; neighbours 2 Cu at 2.02 Å, 1 Mg at 2.07 Å, 3 Na at 2.22–2.31 Å
O ×2; neighbours 2 Cu at 1.99 Å, 4 Na at 2.27 Å
O ×2; neighbours 1 Mg at 2.03 Å, 2 Cu at 2.08 Å, 3 Na at 2.30–2.36 Å
Volume 175.8 Å³ per formula unit, formation energy −13.59 eV per formula unit

### Na2MgCu2O4
Space group Cm (No. 8), 18 atoms in the conventional cell
Cell: a = 10.843 Å, b = 2.822 Å, c = 8.547 Å, β = 113.00 °
Na ×2; neighbours 3 O at 2.21–2.30 Å
Na ×2; neighbours 5 O at 2.30–2.44 Å
Mg ×2; neighbours 5 O at 1.95–2.12 Å
Cu ×2; neighbours 4 O at 1.91–1.97 Å
Cu ×2; neighbours 4 O at 1.89–2.02 Å
O ×2; neighbours 2 Cu at 1.97 Å, 2 Mg at 2.03 Å, 1 Na at 2.44 Å
O ×2; neighbours 2 Cu at 1.91 Å, 1 Mg at 1.95 Å, 2 Na at 2.39 Å
O ×2; neighbours 2 Cu at 2.02 Å, 2 Mg at 2.12 Å, 2 Na at 2.30 Å
O ×2; neighbours 2 Cu at 1.89 Å, 3 Na at 2.21–2.30 Å
Volume 120.4 Å³ per formula unit, formation energy −13.50 eV per formula unit

### Na7MgCu3O8
Space group P1 (No. 1), 19 atoms in the conventional cell
Cell: a = 5.753 Å, b = 6.555 Å, c = 7.401 Å, α = 107.93 °, β = 110.15 °, γ = 91.97 °
Na ×1; neighbours 5 O at 2.26–2.97 Å
Na ×1; neighbours 5 O at 2.25–2.77 Å
Na ×1; neighbours 5 O at 2.17–2.84 Å
Na ×1; neighbours 5 O at 2.41–2.60 Å
Na ×1; neighbours 5 O at 2.25–2.73 Å
Na ×1; neighbours 4 O at 2.07–2.66 Å
Na ×1; neighbours 5 O at 2.35–2.69 Å
Mg ×1; neighbours 4 O at 1.91–2.08 Å
Cu ×1; neighbours 4 O at 1.87–2.15 Å
Cu ×1; neighbours 4 O at 1.89–2.01 Å
Cu ×1; neighbours 4 O at 1.78–1.92 Å
O ×1; neighbours 1 Cu at 1.87 Å, 6 Na at 2.25–2.97 Å
O ×1; neighbours 1 Mg at 1.91 Å, 1 Cu at 2.15 Å, 5 Na at 2.26–2.77 Å
O ×1; neighbours 2 Cu at 1.89–2.00 Å, 4 Na at 2.17–2.55 Å
O ×1; neighbours 2 Cu at 1.90–2.03 Å, 1 Mg at 1.94 Å, 2 Na at 2.29–2.41 Å
O ×1; neighbours 2 Cu at 1.89–2.01 Å, 1 Mg at 2.06 Å, 3 Na at 2.25–2.63 Å
O ×1; neighbours 2 Cu at 1.92–2.00 Å, 1 Mg at 2.08 Å, 4 Na at 2.25–2.84 Å
O ×1; neighbours 1 Cu at 1.78 Å, 5 Na at 2.07–2.60 Å
O ×1; neighbours 1 Cu at 1.81 Å, 5 Na at 2.25–2.59 Å
Volume 246.2 Å³ per formula unit, formation energy −25.29 eV per formula unit


Na6CuO4 polymorphs (±7 meV/atom)

1) P4_2/nmc, 144.8 Å³ per formula unit, energy above the lowest 18 meV/atom; a = 7.415 Å, c = 5.266 Å
   Na: 4 O at 2.23–2.38 Å
   Cu: 4 O at 2.03 Å
   O: 1 Cu at 2.03 Å, 6 Na at 2.23–2.38 Å
2) Cc, 141.7 Å³ per formula unit, energy above the lowest 0 meV/atom; a = 7.427 Å, b = 13.211 Å, c = 5.784 Å, β = 92.7 °
   Na: 4 to 6 O at 2.27–2.99 Å
   Cu: 4 O at 1.93–2.03 Å
   O: 1 Cu at 1.93–2.03 Å, 7 to 8 Na at 2.27–2.99 Å


Na2MgCu2O4 polymorphs (±1.4 kcal/mol)

1) Cm, 120.4 Å³ per formula unit, relative energy 5.1 kcal/mol; a = 10.843 Å, b = 2.822 Å, c = 8.547 Å, β = 113.0 °
   Na: 3 to 5 O at 2.21–2.44 Å
   Mg: 5 O at 1.95–2.12 Å
   Cu: 4 O at 1.89–2.02 Å
   O: 2 Cu at 1.89–2.02 Å, 0 to 2 Mg at 1.95–2.12 Å, 1 to 3 Na at 2.21–2.44 Å

2) C2/m, 99.8 Å³ per formula unit, relative energy 0.0 kcal/mol; a = 10.007 Å, b = 2.907 Å, c = 7.677 Å, β = 116.7 °
   Na: 4 O at 2.21–2.30 Å
   Mg: 6 O at 2.09–2.28 Å
   Cu: 5 O at 1.95–2.37 Å
   O: 2 to 3 Cu at 1.95–2.37 Å, 1 to 2 Mg at 2.09–2.28 Å, 1 to 3 Na at 2.21–2.30 Å

3) P1, 114.4 Å³ per formula unit, relative energy 18.6 kcal/mol; a = 3.369 Å, b = 5.936 Å, c = 6.126 Å, α = 81.2 °, β = 77.7 °, γ = 73.9 °
   Na: 5 O at 2.21–2.77 Å
   Mg: 4 O at 1.95–2.02 Å
   Cu: 3 to 4 O at 1.81–2.01 Å
   O: 1 to 2 Cu at 1.81–2.01 Å, 0 to 2 Mg at 1.95–2.02 Å, 2 to 3 Na at 2.21–2.77 Å

4) C2/m, 127.7 Å³ per formula unit, relative energy 49.7 kcal/mol; a = 11.991 Å, b = 3.155 Å, c = 7.520 Å, β = 116.1 °
   Na: 5 O at 2.20–2.68 Å
   Mg: 4 O at 2.07 Å
   Cu: 3 O at 1.77–1.93 Å, 1 Cu at 2.47 Å
   O: 1 to 2 Cu at 1.77–1.93 Å, 0 to 2 Mg at 2.07 Å, 2 to 3 Na at 2.20–2.68 Å


NaCu3O4 polymorphs (±5 kJ/mol)

a) Pm-3n, 79.0 Å³ per formula unit, energy above the lowest 30.6 kJ/mol; a = 5.407 Å
   Na: 8 O at 2.34 Å
   Cu: 4 O at 1.91 Å
   O: 3 Cu at 1.91 Å, 2 Na at 2.34 Å
b) P1, 97.5 Å³ per formula unit, energy above the lowest 45.2 kJ/mol; a = 3.451 Å, b = 5.374 Å, c = 5.911 Å, α = 116.9 °, β = 93.4 °, γ = 90.3 °
   Na: 8 O at 2.34–2.95 Å
   Cu: 4 O at 1.83–1.93 Å
   O: 3 Cu at 1.83–1.93 Å, 2 Na at 2.34–2.95 Å
c) P1, 79.6 Å³ per formula unit, energy above the lowest 0.0 kJ/mol; a = 6.128 Å, b = 6.132 Å, c = 8.474 Å, α = 90.2 °, β = 90.2 °, γ = 91.1 °
   Na: 6 O at 2.24–2.51 Å
   Cu: 4 to 6 O at 1.84–2.46 Å
   O: 3 to 5 Cu at 1.84–2.46 Å, 1 to 2 Na at 2.24–2.51 Å
d) Amm2, 97.0 Å³ per formula unit, energy above the lowest 50.4 kJ/mol; a = 3.367 Å, b = 5.378 Å, c = 10.714 Å
   Na: 8 O at 2.57–2.62 Å
   Cu: 4 O at 1.84–1.90 Å
   O: 3 Cu at 1.84–1.90 Å, 2 Na at 2.57–2.62 Å